## Crystal structures (calculated, machine-learned potential, ±0.03 eV/atom)

FeP4O13
Space group P-1 (No. 2), 36 atoms in the conventional cell
Cell: a = 5.117 Å, b = 8.256 Å, c = 11.890 Å, α = 93.43 °, β = 93.15 °, γ = 97.64 °
Fe ×2 at 0.4926 0.8705 0.2902
P ×2 at 0.0057 0.0190 0.1623
P ×2 at 0.6390 0.7568 0.6879
P ×2 at 0.0193 0.2504 0.5732
P ×2 at 0.2664 0.4611 0.7558
O ×2 at 0.2553 0.3613 0.4054
O ×2 at 0.4583 0.0999 0.3583
O ×2 at 0.8103 0.8759 0.3970
O ×2 at 0.8486 0.5765 0.3751
O ×2 at 0.7192 0.9874 0.1790
O ×2 at 0.9469 0.9267 0.9638
O ×2 at 0.2666 0.7811 0.4083
O ×2 at 0.9938 0.7242 0.5615
O ×2 at 0.1723 0.8928 0.1937
O ×2 at 0.5669 0.3601 0.2594
O ×2 at 0.4640 0.3445 0.7730
O ×2 at 0.1258 0.1948 0.2217
O ×2 at 0.9388 0.5170 0.1684
Volume 248.0 Å³ per formula unit, formation energy -1.972 eV/atom

---

NiSeO3
Space group Pnma (No. 62), 20 atoms in the conventional cell
Cell: a = 5.859 Å, b = 7.481 Å, c = 4.915 Å
Ni ×4 at 0.5000 0.0000 0.0000
Se ×4 at 0.5203 0.2500 0.4802
O ×8 at 0.6822 0.4252 0.3604
O ×4 at 0.5716 0.2500 0.8238
Volume 53.9 Å³ per formula unit, formation energy -1.106 eV/atom